# Crystal structures (computed, ±0.7 kcal/mol per atom)

### NaNdTiNbO6F
Space group P4_122 (No. 91), 44 atoms in the conventional cell
Cell: a = 7.253 Å, c = 10.297 Å
Na ×4 at 0.0000 0.2230 0.0000; neighbours 2 F at 2.16 Å, 6 O at 2.48–2.78 Å
Nd ×4 at 0.5000 0.2301 0.0000; neighbours 2 F at 2.29 Å, 6 O at 2.44–2.60 Å
Ti ×4 at 0.2629 0.5000 0.2500; neighbours 6 O at 1.95–1.96 Å
Nb ×4 at 0.0000 0.2570 0.5000; neighbours 6 O at 1.96–1.98 Å
O ×8 at 0.0569 0.4475 0.3683; neighbours 1 Ti at 1.96 Å, 1 Nb at 1.98 Å, 1 Nd at 2.44 Å, 1 Na at 2.78 Å
O ×8 at 0.2505 0.2720 0.5721; neighbours 1 Ti at 1.96 Å, 1 Nb at 1.97 Å, 1 Nd at 2.47 Å, 1 Na at 2.70 Å
O ×4 at 0.4611 0.4611 0.3750; neighbours 2 Ti at 1.95 Å, 2 Nd at 2.60 Å
O ×4 at 0.9377 0.9377 0.8750; neighbours 2 Nb at 1.96 Å, 2 Na at 2.48 Å
F ×4 at 0.2386 0.7614 0.6250; neighbours 2 Na at 2.16 Å, 2 Nd at 2.29 Å
Volume 135.4 Å³ per formula unit, formation energy -828 kcal/mol

### NaNb6O15F
Space group P1 (No. 1), 23 atoms in the conventional cell
Cell: a = 3.979 Å, b = 8.912 Å, c = 8.918 Å, α = 110.26 °, β = 90.01 °, γ = 90.33 °
Na ×1 at 0.4921 0.4044 0.5962; neighbours 9 O at 2.52–2.79 Å
Nb ×1 at 0.0728 0.6287 0.0045; neighbours 6 O at 1.77–2.21 Å
Nb ×1 at 0.0465 0.7387 0.6199; neighbours 6 O at 1.80–2.20 Å
Nb ×1 at 0.0446 0.3800 0.2622; neighbours 6 O at 1.80–2.20 Å
Nb ×1 at 0.9397 0.2184 0.7824; neighbours 6 O at 1.79–2.19 Å
Nb ×1 at 0.9984 0.9985 0.0013; neighbours 2 F at 1.99 Å, 5 O at 2.00–2.04 Å
Nb ×1 at 0.9299 0.9953 0.3714; neighbours 6 O at 1.77–2.21 Å
O ×1 at 0.4847 0.9953 0.3650; neighbours 2 Nb at 1.77–2.21 Å
O ×1 at 0.9922 0.5104 0.4899; neighbours 2 Nb at 1.97 Å, 2 Na at 2.52 Å
O ×1 at 0.0012 0.8608 0.1390; neighbours 3 Nb at 2.01 Å
O ×1 at 0.9978 0.8298 0.4607; neighbours 2 Nb at 1.87–1.92 Å
O ×1 at 0.0066 0.5390 0.1699; neighbours 2 Nb at 1.88–1.92 Å
O ×1 at 0.9886 0.1438 0.2349; neighbours 3 Nb at 2.04–2.10 Å
O ×1 at 0.0021 0.7648 0.8561; neighbours 3 Nb at 2.04–2.10 Å
O ×1 at 0.4909 0.2182 0.7819; neighbours 2 Nb at 1.79–2.19 Å, 1 Na at 2.72 Å
O ×1 at 0.4943 0.3675 0.2769; neighbours 2 Nb at 1.80–2.20 Å, 1 Na at 2.75 Å
O ×1 at 0.4966 0.7245 0.6320; neighbours 2 Nb at 1.80–2.20 Å, 1 Na at 2.76 Å
O ×1 at 0.5179 0.6350 0.0035; neighbours 2 Nb at 1.77–2.21 Å
O ×1 at 0.0058 0.4430 0.8189; neighbours 2 Nb at 1.91–1.93 Å, 2 Na at 2.71–2.79 Å
O ×1 at 0.0019 0.2265 0.0120; neighbours 3 Nb at 2.00–2.18 Å
O ×1 at 0.9970 0.9880 0.7735; neighbours 3 Nb at 2.00–2.18 Å
O ×1 at 0.0003 0.1803 0.5570; neighbours 2 Nb at 1.91–1.93 Å, 2 Na at 2.72–2.79 Å
F ×1 at 0.4981 0.9970 0.0029; neighbours 2 Nb at 1.99 Å
Volume 296.7 Å³ per formula unit, formation energy -1491 kcal/mol

### Na2NbO3F5
Space group Pbcm (No. 57), 44 atoms in the conventional cell
Cell: a = 7.231 Å, b = 10.379 Å, c = 8.149 Å
Na ×4 at 0.4522 0.7500 0.5000; neighbours 6 F at 2.35–2.56 Å, 1 O at 2.56 Å
Na ×4 at 0.7403 0.5478 0.7500; neighbours 5 F at 2.23–2.50 Å, 2 O at 2.42 Å
Nb ×4 at 0.7215 0.9392 0.7500; neighbours 5 F at 1.90–2.07 Å, 2 O at 1.92 Å
O ×8 at 0.9470 0.0054 0.6588; neighbours 1 O at 1.49 Å, 1 Nb at 1.92 Å, 1 Na at 2.42 Å
O ×4 at 0.0982 0.7500 0.5000; neighbours 1 Na at 2.56 Å
F ×4 at 0.7821 0.7607 0.7500; neighbours 1 Nb at 1.90 Å, 1 Na at 2.23 Å
F ×4 at 0.4525 0.8718 0.7500; neighbours 1 Nb at 2.07 Å, 3 Na at 2.30–2.40 Å
F ×8 at 0.6664 0.9193 0.5140; neighbours 1 Nb at 1.97 Å, 2 Na at 2.24–2.35 Å
F ×4 at 0.4049 0.6050 0.7500; neighbours 1 Nb at 1.95 Å, 3 Na at 2.50–2.56 Å
Volume 152.9 Å³ per formula unit, formation energy -577 kcal/mol